## Polymorphs of Ba2CuTeO6 (calculated, from a machine-learned potential, ±7 meV/atom)

a) I4/mmm, 133.5 Å³ per formula unit, energy above the lowest 2 meV/atom; a = 5.574 Å, c = 8.593 Å
   Ba: 12 O at 2.80–2.92 Å
   Cu: 6 O at 2.00–2.40 Å
   Te: 6 O at 1.90–1.94 Å
   O: 1 Te at 1.90–1.94 Å, 1 Cu at 2.00–2.40 Å, 4 Ba at 2.80–2.92 Å
b) P-1, 139.1 Å³ per formula unit, energy above the lowest 0 meV/atom; a = 5.696 Å, b = 5.834 Å, c = 10.044 Å, α = 74.2 °, β = 88.7 °, γ = 60.9 °
   Ba: 12 O at 2.72–3.39 Å
   Cu: 5 O at 1.96–2.22 Å
   Te: 6 O at 1.90–1.94 Å
   O: 1 Te at 1.90–1.94 Å, 4 Ba at 2.72–3.39 Å, 0 to 1 Cu at 1.96–2.22 Å